Relaxed crystal structure (computed, machine-learned potential, ±3 kJ/mol per atom)

SbI3Cl8
Space group P-1 (No. 2), 12 atoms in the conventional cell
Cell: a = 6.951 Å, b = 6.965 Å, c = 7.681 Å, α = 82.49 °, β = 88.31 °, γ = 82.21 °
Sb ×1 at 0.5000 0.0000 0.5000; neighbours 6 Cl at 2.34–2.42 Å
I ×1 at 0.0000 0.0000 0.0000; neighbours 2 I at 2.90 Å
I ×2 at 0.7669 0.3458 0.8269; neighbours 2 Cl at 2.34–2.89 Å, 1 I at 2.90 Å
Cl ×2 at 0.2966 0.2806 0.5687; neighbours 1 Sb at 2.36 Å
Cl ×2 at 0.7559 0.4997 0.0807; neighbours 1 I at 2.34 Å
Cl ×2 at 0.7822 0.1672 0.5067; neighbours 1 Sb at 2.42 Å, 1 I at 2.89 Å
Cl ×2 at 0.4660 0.1131 0.2006; neighbours 1 Sb at 2.34 Å
Volume 365.3 Å³ per formula unit, formation energy -601 kJ/mol